## Crystal structures (computed, machine-learned potential, ±0.05 eV/atom)

### ScAu2
Space group I4/mmm (No. 139), 6 atoms in the conventional cell
Cell: a = 3.498 Å, c = 8.686 Å
Sc ×2 at 0.5000 0.5000 0.5000; neighbours 10 Au at 2.85–2.92 Å, 4 Sc at 3.50 Å
Au ×4 at 0.0000 0.0000 0.6638; neighbours 5 Au at 2.85–2.89 Å, 5 Sc at 2.85–2.92 Å
Volume 53.1 Å³ per formula unit, formation energy -0.816 eV/atom

### ScAu4
Space group I4/m (No. 87), 10 atoms in the conventional cell
Cell: a = 6.508 Å, c = 4.023 Å
Sc ×2 at 0.0000 0.0000 0.0000; neighbours 12 Au at 2.87–2.91 Å, 2 Sc at 4.02 Å
Au ×8 at 0.6016 0.2019 0.0000; neighbours 9 Au at 2.86–2.94 Å, 3 Sc at 2.87–2.91 Å
Volume 85.2 Å³ per formula unit, formation energy -0.546 eV/atom

### ScAuSi
Space group P-6m2 (No. 187), 6 atoms in the conventional cell
Cell: a = 4.201 Å, c = 6.791 Å
Sc ×1 at 0.3333 0.6667 0.0000; neighbours 6 Au at 2.83 Å, 6 Si at 3.15 Å, 8 Sc at 3.40–4.20 Å
Sc ×1 at 0.3333 0.6667 0.5000; neighbours 6 Si at 2.80 Å, 6 Au at 3.10 Å, 8 Sc at 3.40–4.20 Å
Si ×2 at 0.6667 0.3333 0.7050; neighbours 3 Au at 2.49 Å, 6 Sc at 2.80–3.15 Å
Au ×2 at 0.0000 0.0000 0.2148; neighbours 3 Si at 2.49 Å, 6 Sc at 2.83–3.10 Å, 1 Au at 2.92 Å
Volume 51.9 Å³ per formula unit, formation energy -0.755 eV/atom

### ScAuSn
Space group P6_3mc (No. 186), 6 atoms in the conventional cell
Cell: a = 4.500 Å, c = 7.057 Å
Sc ×2 at 0.0000 0.0000 0.4729; neighbours 6 Au at 2.86–3.50 Å, 6 Sn at 3.04–3.24 Å, 2 Sc at 3.53 Å
Sn ×2 at 0.3333 0.6667 0.6978; neighbours 4 Au at 2.70–2.78 Å, 6 Sc at 3.04–3.24 Å
Au ×2 at 0.3333 0.6667 0.3041; neighbours 4 Sn at 2.70–2.78 Å, 6 Sc at 2.86–3.50 Å
Volume 61.9 Å³ per formula unit, formation energy -0.751 eV/atom

### ScAuSn
Space group F-43m (No. 216), 12 atoms in the conventional cell
Cell: a = 6.399 Å
Sc ×4 at 0.7500 0.2500 0.7500; neighbours 4 Au at 2.77 Å, 6 Sn at 3.20 Å
Sn ×4 at 0.7500 0.2500 0.2500; neighbours 4 Au at 2.77 Å, 6 Sc at 3.20 Å
Au ×4 at 0.5000 0.5000 0.5000; neighbours 4 Sn at 2.77 Å, 4 Sc at 2.77 Å
Volume 65.5 Å³ per formula unit, formation energy -0.821 eV/atom

### ScAu2Sn
Space group P4/mmm (No. 123), 4 atoms in the conventional cell
Cell: a = 4.310 Å, c = 4.076 Å
Sc ×1 at 0.5000 0.5000 0.5000; neighbours 8 Au at 2.97 Å, 4 Sn at 3.05 Å, 2 Sc at 4.08 Å
Sn ×1 at 0.0000 0.0000 0.5000; neighbours 8 Au at 2.97 Å, 4 Sc at 3.05 Å
Au ×2 at 0.0000 0.5000 0.0000; neighbours 4 Sc at 2.97 Å, 4 Sn at 2.97 Å, 4 Au at 3.05 Å
Volume 75.7 Å³ per formula unit, formation energy -0.509 eV/atom

### YScAu2
Space group Amm2 (No. 38), 8 atoms in the conventional cell
Cell: a = 4.543 Å, b = 3.539 Å, c = 10.627 Å
Y ×2 at 0.5000 0.5000 0.2320; neighbours 7 Au at 2.87–3.02 Å, 4 Y at 3.54–4.54 Å, 6 Sc at 3.69–3.77 Å
Sc ×2 at 0.0000 0.0000 0.0145; neighbours 7 Au at 2.93–2.96 Å, 2 Sc at 3.54 Å, 6 Y at 3.69–3.77 Å
Au ×2 at 0.5000 0.5000 0.9618; neighbours 3 Y at 2.87–3.02 Å, 2 Au at 2.91 Å, 4 Sc at 2.93 Å
Au ×2 at 0.0000 0.0000 0.2914; neighbours 2 Au at 2.91 Å, 3 Sc at 2.94–2.96 Å, 4 Y at 2.95 Å
Volume 85.4 Å³ per formula unit, formation energy -0.808 eV/atom

### ScZrAu2
Space group Cm (No. 8), 8 atoms in the conventional cell
Cell: a = 9.919 Å, b = 3.411 Å, c = 6.133 Å, β = 127.46 °
Zr ×2 at 0.2872 0.0000 0.4474; neighbours 6 Au at 2.79–2.93 Å, 5 Sc at 3.35–3.57 Å, 2 Zr at 3.41 Å
Sc ×2 at 0.2129 0.5000 0.8761; neighbours 6 Au at 2.77–2.94 Å, 5 Zr at 3.35–3.57 Å, 2 Sc at 3.41 Å
Au ×2 at 0.0002 0.5000 0.2859; neighbours 3 Zr at 2.83–2.93 Å, 3 Sc at 2.87–2.94 Å, 2 Au at 2.96 Å
Au ×2 at 0.4989 0.5000 0.8906; neighbours 3 Sc at 2.77–2.78 Å, 3 Zr at 2.79–2.82 Å, 2 Au at 2.96 Å
Volume 82.4 Å³ per formula unit, formation energy -0.399 eV/atom